Relaxed crystal structures (calculated, ±0.03 eV per atom)

AuCl4O3
Space group P2_1/c (No. 14), 32 atoms in the conventional cell
Cell: a = 7.839 Å, b = 11.650 Å, c = 10.678 Å, β = 128.42 °
Au ×4 at 0.7647 0.5074 0.0200
Cl ×4 at 0.7735 0.6293 0.1936
Cl ×4 at 0.8702 0.3458 0.1649
Cl ×4 at 0.6710 0.6934 0.9229
Cl ×4 at 0.7288 0.4121 0.8210
O ×4 at 0.5080 0.3736 0.4326
O ×4 at 0.6864 0.0740 0.9961
O ×4 at 0.7500 0.4364 0.4129
Volume 191.0 Å³ per formula unit, formation energy 1.24 eV per formula unit

Nd2Mo4O15
Space group P-1 (No. 2), 42 atoms in the conventional cell
Cell: a = 7.375 Å, b = 7.483 Å, c = 11.680 Å, α = 88.87 °, β = 83.84 °, γ = 83.97 °
Nd ×2 at 0.7541 0.5874 0.7754
Nd ×2 at 0.3236 0.9093 0.7757
Mo ×2 at 0.5612 0.7472 0.4714
Mo ×2 at 0.2731 0.4290 0.8713
Mo ×2 at 0.7722 0.0708 0.8713
Mo ×2 at 0.9057 0.3281 0.4710
O ×2 at 0.9153 0.5256 0.5960
O ×2 at 0.3326 0.7079 0.4396
O ×2 at 0.4258 0.5942 0.8201
O ×2 at 0.6482 0.9039 0.8122
O ×2 at 0.7061 0.5699 0.4092
O ×2 at 0.1348 0.7721 0.6568
O ×2 at 0.3007 0.9028 0.9822
O ×2 at 0.0335 0.1668 0.5372
O ×2 at 0.5757 0.7340 0.6213
O ×2 at 0.0050 0.9921 0.8510
O ×2 at 0.7235 0.5938 0.9800
O ×2 at 0.7363 0.2812 0.8035
O ×2 at 0.3413 0.2158 0.8116
O ×2 at 0.0525 0.5103 0.8404
O ×2 at 0.6231 0.9491 0.4069
Volume 318.7 Å³ per formula unit, formation energy -52.28 eV per formula unit

Relaxed crystal structures (±5 kJ/mol per atom)

### Zr4Ir12B15
Space group P-1 (No. 2), 31 atoms in the conventional cell
Cell: a = 3.504 Å, b = 7.517 Å, c = 13.022 Å, α = 89.98 °, β = 90.00 °, γ = 90.00 °
Zr ×2 at 0.7492 0.4997 0.1687; neighbours 9 B at 2.56–2.62 Å, 9 Ir at 2.88–3.10 Å, 2 Zr at 3.50 Å
Zr ×2 at 0.7470 0.0005 0.6648; neighbours 9 B at 2.54–2.63 Å, 9 Ir at 2.87–3.09 Å, 2 Zr at 3.50 Å
B ×1 at 0.5000 0.0000 0.0000; neighbours 2 B at 1.75 Å, 6 Ir at 2.41 Å
B ×1 at 0.5000 0.5000 0.5000; neighbours 6 Ir at 2.37 Å
B ×1 at 0.0000 0.0000 0.0000; neighbours 2 B at 1.75 Å, 6 Ir at 2.41 Å
B ×2 at 0.2405 0.3282 0.2781; neighbours 4 Ir at 2.13–2.18 Å, 3 Zr at 2.58–2.62 Å
B ×2 at 0.2453 0.8264 0.7743; neighbours 4 Ir at 2.15–2.18 Å, 3 Zr at 2.56–2.61 Å
B ×2 at 0.2468 0.7499 0.2007; neighbours 4 Ir at 2.15–2.17 Å, 3 Zr at 2.57–2.61 Å
B ×2 at 0.2386 0.2515 0.6958; neighbours 4 Ir at 2.13–2.18 Å, 3 Zr at 2.57–2.63 Å
B ×2 at 0.2507 0.4229 0.0258; neighbours 4 Ir at 2.14–2.17 Å, 3 Zr at 2.60–2.62 Å
B ×2 at 0.2344 0.9210 0.5252; neighbours 4 Ir at 2.14–2.18 Å, 3 Zr at 2.54–2.62 Å
Ir ×2 at 0.2600 0.5920 0.3383; neighbours 5 B at 2.13–2.37 Å, 6 Ir at 2.78–3.50 Å, 3 Zr at 2.88–3.06 Å
Ir ×2 at 0.2511 0.0920 0.8355; neighbours 6 B at 2.15–2.42 Å, 6 Ir at 2.84–3.50 Å, 3 Zr at 2.90–3.07 Å
Ir ×2 at 0.2485 0.7081 0.0368; neighbours 6 B at 2.15–2.41 Å, 6 Ir at 2.84–3.50 Å, 3 Zr at 2.91–3.10 Å
Ir ×2 at 0.2630 0.2107 0.5342; neighbours 5 B at 2.13–2.37 Å, 6 Ir at 2.78–3.50 Å, 3 Zr at 2.87–3.04 Å
Ir ×2 at 0.2525 0.2000 0.1280; neighbours 6 B at 2.14–2.41 Å, 6 Ir at 2.84–3.50 Å, 3 Zr at 2.90–3.09 Å
Ir ×2 at 0.2582 0.6976 0.6273; neighbours 5 B at 2.14–2.38 Å, 6 Ir at 2.78–3.50 Å, 3 Zr at 2.89–3.04 Å
Volume 343.0 Å³ per formula unit, formation energy -1576 kJ/mol

---

### YAl3C3
Space group P6_3/mmc (No. 194), 14 atoms in the conventional cell
Cell: a = 3.413 Å, c = 17.222 Å
Y ×2 at 0.0000 0.0000 0.5000; neighbours 6 C at 2.54 Å, 6 Al at 3.03 Å, 6 Y at 3.41 Å
Al ×4 at 0.3333 0.6667 0.3663; neighbours 4 C at 2.00–2.09 Å, 3 Al at 2.81 Å, 3 Y at 3.03 Å
Al ×2 at 0.3333 0.6667 0.7500; neighbours 3 C at 1.97 Å, 6 Al at 2.81 Å
C ×4 at 0.3333 0.6667 0.9072; neighbours 3 Al at 2.09 Å, 3 Y at 2.54 Å
C ×2 at 0.3333 0.6667 0.2500; neighbours 5 Al at 1.97–2.00 Å
Volume 86.9 Å³ per formula unit, formation energy -330 kJ/mol
Same arrangement of atoms: UAl3C3, TmAl3C3, HoAl3C3, TbAl3C3

---

### Lu3Mn2Ga4
Space group P-62m (No. 189), 9 atoms in the conventional cell
Cell: a = 7.591 Å, c = 3.428 Å
Lu ×3 at 0.3744 0.0000 0.0000; neighbours 7 Ga at 2.84–3.11 Å, 4 Mn at 2.94 Å, 6 Lu at 3.43–4.14 Å
Mn ×2 at 0.3333 0.6667 0.5000; neighbours 3 Ga at 2.69 Å, 6 Lu at 2.94 Å, 2 Mn at 3.43 Å
Ga ×3 at 0.2954 0.2954 0.5000; neighbours 2 Mn at 2.69 Å, 2 Ga at 2.82 Å, 6 Lu at 3.04–3.11 Å
Ga ×1 at 0.0000 0.0000 0.0000; neighbours 6 Ga at 2.82 Å, 3 Lu at 2.84 Å
Volume 171.1 Å³ per formula unit, formation energy -342 kJ/mol

---

### Cs2Ge2S5
Space group C2/c (No. 15), 72 atoms in the conventional cell
Cell: a = 15.558 Å, b = 15.731 Å, c = 9.435 Å, β = 107.19 °
Cs ×8 at 0.3654 0.5700 0.3567; neighbours 9 S at 3.39–3.93 Å
Cs ×8 at 0.8472 0.6364 0.6258; neighbours 9 S at 3.43–4.11 Å
Ge ×8 at 0.9349 0.2044 0.8778; neighbours 4 S at 2.12–2.24 Å
Ge ×8 at 0.8937 0.6304 0.0999; neighbours 4 S at 2.12–2.26 Å
S ×8 at 0.8282 0.7137 0.2329; neighbours 2 Ge at 2.22–2.26 Å, 3 Cs at 3.66–4.11 Å
S ×8 at 0.7941 0.5562 0.9488; neighbours 1 Ge at 2.12 Å, 4 Cs at 3.44–3.77 Å
S ×4 at 0.0000 0.8816 0.2500; neighbours 2 Ge at 2.24 Å, 4 Cs at 3.76–3.93 Å
S ×8 at 0.1159 0.8701 0.9777; neighbours 1 Ge at 2.12 Å, 5 Cs at 3.39–3.89 Å
S ×8 at 0.9569 0.2833 0.4703; neighbours 2 Ge at 2.24 Å, 3 Cs at 3.43–3.68 Å
S ×4 at 0.0000 0.5483 0.2500; neighbours 2 Ge at 2.24 Å, 2 Cs at 3.72 Å
Volume 275.8 Å³ per formula unit, formation energy -845 kJ/mol

---

### ZrTiPt
Space group Amm2 (No. 38), 24 atoms in the conventional cell
Cell: a = 8.599 Å, b = 5.405 Å, c = 9.179 Å
Zr ×4 at 0.3142 0.0000 0.3252; neighbours 7 Pt at 2.94–3.28 Å, 5 Ti at 3.05–3.15 Å, 4 Zr at 3.19–3.26 Å
Zr ×4 at 0.1984 0.0000 0.6586; neighbours 5 Pt at 2.96–3.11 Å, 7 Ti at 3.12–3.20 Å, 4 Zr at 3.22–3.41 Å
Ti ×2 at 0.5000 0.0000 0.8478; neighbours 6 Pt at 2.59–2.71 Å, 6 Zr at 3.12–3.15 Å
Ti ×4 at 0.0000 0.7544 0.4103; neighbours 4 Ti at 2.57–2.75 Å, 2 Pt at 2.62 Å, 6 Zr at 3.11–3.18 Å
Ti ×2 at 0.0000 0.0000 0.1701; neighbours 4 Ti at 2.57–2.75 Å, 2 Pt at 2.63 Å, 6 Zr at 3.05–3.20 Å
Pt ×4 at 0.2425 0.0000 0.9952; neighbours 4 Ti at 2.59–2.63 Å, 2 Pt at 2.78 Å, 6 Zr at 3.09–3.18 Å
Pt ×4 at 0.5000 0.2453 0.6018; neighbours 2 Ti at 2.62–2.71 Å, 4 Pt at 2.65–2.78 Å, 6 Zr at 2.94–3.28 Å
Volume 53.3 Å³ per formula unit, formation energy -200 kJ/mol

---

### TiFeSi
Space group Ima2 (No. 46), 36 atoms in the conventional cell
Cell: a = 6.941 Å, b = 10.745 Å, c = 6.264 Å
Ti ×4 at 0.2500 0.5035 0.0842; neighbours 5 Si at 2.54–2.58 Å, 6 Fe at 2.73–2.99 Å, 6 Ti at 3.06–3.47 Å
Ti ×4 at 0.2500 0.7752 0.2331; neighbours 6 Si at 2.55–3.11 Å, 6 Fe at 2.71–3.16 Å, 6 Ti at 3.06–3.49 Å
Ti ×4 at 0.7500 0.8026 0.2024; neighbours 5 Si at 2.54–2.76 Å, 6 Fe at 2.65–2.76 Å, 6 Ti at 3.22–3.49 Å
Fe ×4 at 0.0000 0.0000 0.2484; neighbours 4 Si at 2.38–2.41 Å, 4 Fe at 2.68–3.47 Å, 6 Ti at 2.73–2.98 Å
Fe ×8 at 0.9668 0.6233 0.3788; neighbours 4 Si at 2.32–2.40 Å, 6 Ti at 2.65–3.16 Å, 3 Fe at 2.68–3.01 Å
Si ×4 at 0.2500 0.9710 0.9932; neighbours 6 Fe at 2.32–2.38 Å, 4 Ti at 2.58–3.11 Å
Si ×8 at 0.5079 0.8325 0.5049; neighbours 3 Fe at 2.39–2.41 Å, 6 Ti at 2.54–2.57 Å
Volume 38.9 Å³ per formula unit, formation energy -197 kJ/mol

---

### GdPd
Space group Cmcm (No. 63), 8 atoms in the conventional cell
Cell: a = 3.747 Å, b = 10.596 Å, c = 4.507 Å
Gd ×4 at 0.0000 0.8619 0.7500; neighbours 7 Pd at 2.93–3.02 Å, 10 Gd at 3.69–4.51 Å
Pd ×4 at 0.0000 0.5851 0.7500; neighbours 2 Pd at 2.89 Å, 7 Gd at 2.93–3.02 Å
Volume 44.7 Å³ per formula unit, formation energy -171 kJ/mol

---

### NbNi12Ga3
Space group P4/mmm (No. 123), 16 atoms in the conventional cell
Cell: a = 3.594 Å, c = 14.198 Å
Nb ×1 at 0.5000 0.5000 0.0000; neighbours 12 Ni at 2.54–2.56 Å, 4 Nb at 3.59 Å
Ga ×2 at 0.5000 0.5000 0.2552; neighbours 12 Ni at 2.49–2.55 Å
Ga ×1 at 0.5000 0.5000 0.5000; neighbours 12 Ni at 2.51–2.54 Å
Ni ×1 at 0.0000 0.0000 0.0000; neighbours 4 Nb at 2.54 Å, 8 Ni at 2.56 Å
Ni ×2 at 0.0000 0.0000 0.2526; neighbours 8 Ni at 2.52 Å, 4 Ga at 2.54 Å
Ni ×1 at 0.0000 0.0000 0.5000; neighbours 8 Ni at 2.51 Å, 4 Ga at 2.54 Å
Ni ×4 at 0.0000 0.5000 0.1282; neighbours 8 Ni at 2.52–2.56 Å, 2 Ga at 2.55 Å, 2 Nb at 2.56 Å
Ni ×4 at 0.0000 0.5000 0.3766; neighbours 4 Ga at 2.49–2.51 Å, 8 Ni at 2.51–2.54 Å
Volume 183.4 Å³ per formula unit, formation energy -529 kJ/mol